Crystal structures (computed, machine-learned potential, ±0.05 eV per atom)

Li2FeP4O12
Space group C2/c (No. 15), 76 atoms in the conventional cell
Cell: a = 9.105 Å, b = 14.300 Å, c = 7.574 Å, β = 104.10 °
Li ×8 at 0.3352 0.1490 0.2424; neighbours 4 O at 1.91–2.34 Å
Fe ×4 at 0.5000 0.3708 0.7500; neighbours 6 O at 2.09–2.15 Å
P ×8 at 0.5978 0.8254 0.1212; neighbours 4 O at 1.48–1.59 Å
P ×8 at 0.8613 0.9302 0.3244; neighbours 4 O at 1.48–1.59 Å
O ×8 at 0.3460 0.2698 0.8141; neighbours 1 P at 1.49 Å, 1 Li at 1.98 Å, 1 Fe at 2.15 Å
O ×8 at 0.2697 0.8987 0.3442; neighbours 2 P at 1.57 Å
O ×8 at 0.1434 0.1251 0.5114; neighbours 1 P at 1.48 Å, 1 Fe at 2.09 Å
O ×4 at 0.5000 0.8668 0.2500; neighbours 2 P at 1.59 Å
O ×8 at 0.1470 0.9658 0.6677; neighbours 1 P at 1.49 Å, 1 Fe at 2.11 Å, 1 Li at 2.34 Å
O ×8 at 0.5189 0.1621 0.4276; neighbours 1 P at 1.48 Å, 2 Li at 1.91–2.07 Å
O ×4 at 0.5000 0.6035 0.7500; neighbours 2 P at 1.58 Å
Volume 239.1 Å³ per formula unit, formation energy -46.18 eV per formula unit

BaOs2P2
Space group I4/mmm (No. 139), 10 atoms in the conventional cell
Cell: a = 4.021 Å, c = 12.124 Å
Ba ×2 at 0.0000 0.0000 0.0000; neighbours 8 P at 3.39 Å, 8 Os at 3.64 Å, 4 Ba at 4.02 Å
P ×4 at 0.5000 0.5000 0.1520; neighbours 4 Os at 2.34 Å, 4 Ba at 3.39 Å
Os ×4 at 0.5000 0.0000 0.2500; neighbours 4 P at 2.34 Å, 4 Os at 2.84 Å, 4 Ba at 3.64 Å
Volume 98.0 Å³ per formula unit, formation energy -3.31 eV per formula unit

SrLaScO4
Space group I4mm (No. 107), 14 atoms in the conventional cell
Cell: a = 4.008 Å, c = 12.569 Å
Sr ×2 at 0.0000 0.0000 0.3558; neighbours 9 O at 2.35–2.86 Å
La ×2 at 0.5000 0.5000 0.1406; neighbours 9 O at 2.32–2.86 Å
Sc ×2 at 0.5000 0.5000 0.4950; neighbours 6 O at 2.01–2.18 Å
O ×2 at 0.0000 0.0000 0.1686; neighbours 1 Sc at 2.18 Å, 1 Sr at 2.35 Å, 4 La at 2.86 Å
O ×2 at 0.5000 0.5000 0.3254; neighbours 1 Sc at 2.13 Å, 1 La at 2.32 Å, 4 Sr at 2.86 Å
O ×4 at 0.0000 0.5000 0.0073; neighbours 2 Sc at 2.01 Å, 2 La at 2.61 Å, 2 Sr at 2.76 Å
Volume 101.0 Å³ per formula unit, formation energy -25.43 eV per formula unit
Same arrangement of atoms: SrLaGaO4, SrNdVO4, SrEuAlO4, BaLaFeO4

Mg4Si7
Space group P1 (No. 1), 22 atoms in the conventional cell
Cell: a = 4.067 Å, b = 6.755 Å, c = 14.464 Å, α = 91.96 °, β = 90.90 °, γ = 90.07 °
Mg ×1 at 0.4366 0.0888 0.9318; neighbours 8 Si at 2.60–3.12 Å, 1 Mg at 3.44 Å
Mg ×1 at 0.4360 0.3487 0.5150; neighbours 4 Si at 2.65–2.87 Å, 8 Mg at 3.12–3.44 Å
Mg ×1 at 0.9516 0.1540 0.3599; neighbours 6 Si at 2.70–3.00 Å, 4 Mg at 3.21–3.39 Å
Mg ×1 at 0.9438 0.5372 0.6608; neighbours 7 Si at 2.80–3.13 Å, 5 Mg at 3.16–3.51 Å
Mg ×1 at 0.4923 0.5543 0.8434; neighbours 10 Si at 2.72–3.12 Å, 4 Mg at 3.24–3.44 Å
Mg ×1 at 0.5276 0.5747 0.0702; neighbours 10 Si at 2.71–3.06 Å, 1 Mg at 3.28 Å
Mg ×1 at 0.9139 0.6790 0.4127; neighbours 7 Si at 2.78–3.05 Å, 4 Mg at 3.33–3.44 Å
Mg ×1 at 0.9419 0.0369 0.5858; neighbours 8 Si at 2.83–3.03 Å, 5 Mg at 3.12–3.51 Å
Si ×1 at 0.9688 0.3886 0.9593; neighbours 3 Si at 2.41–2.43 Å, 6 Mg at 2.71–3.01 Å
Si ×1 at 0.0512 0.7428 0.9551; neighbours 3 Si at 2.35–2.42 Å, 5 Mg at 2.72–3.02 Å
Si ×1 at 0.8111 0.9620 0.0643; neighbours 3 Si at 2.35–2.38 Å, 2 Mg at 2.60–2.86 Å
Si ×1 at 0.0515 0.2654 0.1141; neighbours 4 Si at 2.36–2.46 Å, 2 Mg at 2.94–3.06 Å
Si ×1 at 0.4370 0.7295 0.5654; neighbours 2 Si at 2.36 Å, 7 Mg at 2.65–3.05 Å
Si ×1 at 0.4412 0.9693 0.4505; neighbours 1 Si at 2.36 Å, 7 Mg at 2.70–2.94 Å
Si ×1 at 0.5474 0.2424 0.2049; neighbours 4 Si at 2.36–2.53 Å, 2 Mg at 2.84–3.02 Å
Si ×1 at 0.9474 0.8687 0.8065; neighbours 4 Si at 2.37–2.50 Å, 5 Mg at 2.88–3.12 Å
Si ×1 at 0.4403 0.2418 0.7056; neighbours 3 Si at 2.47–2.52 Å, 6 Mg at 2.86–3.01 Å
Si ×1 at 0.1879 0.6753 0.2243; neighbours 3 Si at 2.41–2.50 Å, 2 Mg at 2.71–2.96 Å
Si ×1 at 0.4106 0.4485 0.3339; neighbours 2 Si at 2.36–2.41 Å, 5 Mg at 2.73–3.00 Å
Si ×1 at 0.9508 0.2387 0.8059; neighbours 4 Si at 2.41–2.52 Å, 5 Mg at 2.87–3.09 Å
Si ×1 at 0.4366 0.8784 0.7164; neighbours 4 Si at 2.37–2.47 Å, 4 Mg at 2.91–3.13 Å
Si ×1 at 0.6745 0.8785 0.2176; neighbours 4 Si at 2.38–2.53 Å, 2 Mg at 2.94–2.96 Å
Volume 198.5 Å³ per formula unit, formation energy 1.64 eV per formula unit

PtReN5Cl8O
Space group P-1 (No. 2), 64 atoms in the conventional cell
Cell: a = 6.572 Å, b = 9.575 Å, c = 23.288 Å, α = 90.10 °, β = 90.09 °, γ = 95.88 °
Re ×2 at 0.7719 0.7446 0.9319; neighbours 6 Cl at 2.19–2.84 Å
Re ×2 at 0.7257 0.7543 0.4316; neighbours 6 Cl at 2.19–2.85 Å
Pt ×2 at 0.7469 0.8007 0.1514; neighbours 5 N at 1.97–2.15 Å, 2 Cl at 2.35–2.63 Å, 1 O at 2.45 Å
Pt ×2 at 0.7552 0.7020 0.6515; neighbours 5 N at 1.97–2.15 Å, 2 Cl at 2.35–2.63 Å, 1 O at 2.45 Å
N ×2 at 0.7063 0.9084 0.0789; neighbours 1 Cl at 1.69 Å, 1 Pt at 2.01 Å
N ×2 at 0.7942 0.5920 0.5793; neighbours 1 Cl at 1.69 Å, 1 Pt at 2.01 Å
N ×2 at 0.8693 0.9972 0.1883; neighbours 1 Cl at 1.55 Å, 1 Pt at 2.15 Å
N ×2 at 0.6323 0.5068 0.6892; neighbours 1 Cl at 1.55 Å, 1 Pt at 2.15 Å
N ×2 at 0.4998 0.1078 0.8073; neighbours 1 Cl at 1.55 Å, 1 Pt at 2.15 Å
N ×2 at 0.9979 0.3896 0.3071; neighbours 1 Cl at 1.55 Å, 1 Pt at 2.15 Å
N ×2 at 0.9641 0.6995 0.1164; neighbours 1 O at 1.34 Å, 1 Pt at 1.98 Å
N ×2 at 0.5378 0.8026 0.6163; neighbours 1 O at 1.34 Å, 1 Pt at 1.98 Å
N ×2 at 0.3535 0.3840 0.8812; neighbours 1 O at 1.35 Å, 1 Pt at 1.97 Å
N ×2 at 0.1441 0.1146 0.3818; neighbours 1 O at 1.35 Å, 1 Pt at 1.97 Å
Cl ×2 at 0.7511 0.5219 0.9690; neighbours 1 Re at 2.29 Å
Cl ×2 at 0.7479 0.9774 0.4687; neighbours 1 Re at 2.29 Å
Cl ×2 at 0.9308 0.6812 0.8550; neighbours 1 Re at 2.19 Å
Cl ×2 at 0.5656 0.8170 0.3548; neighbours 1 Re at 2.19 Å
Cl ×2 at 0.5646 0.2845 0.0900; neighbours 1 Re at 2.26 Å
Cl ×2 at 0.9380 0.2171 0.5900; neighbours 1 Re at 2.26 Å
Cl ×2 at 0.0252 0.8155 0.9926; neighbours 1 Re at 2.23 Å
Cl ×2 at 0.4739 0.6843 0.4925; neighbours 1 Re at 2.23 Å
Cl ×2 at 0.4472 0.1824 0.9694; neighbours 1 N at 1.69 Å, 1 Re at 2.84 Å
Cl ×2 at 0.0531 0.3186 0.4692; neighbours 1 N at 1.69 Å, 1 Re at 2.85 Å
Cl ×2 at 0.7726 0.9728 0.9010; neighbours 1 Re at 2.30 Å
Cl ×2 at 0.7244 0.5259 0.4007; neighbours 1 Re at 2.30 Å
Cl ×2 at 0.8029 0.6882 0.2387; neighbours 1 Pt at 2.35 Å
Cl ×2 at 0.7031 0.8178 0.7383; neighbours 1 Pt at 2.35 Å
Cl ×2 at 0.3465 0.9813 0.7888; neighbours 2 N at 1.55 Å, 1 Pt at 2.63 Å
Cl ×2 at 0.1519 0.5148 0.2880; neighbours 2 N at 1.55 Å, 1 Pt at 2.63 Å
O ×2 at 0.8343 0.5883 0.1020; neighbours 2 N at 1.34 Å, 1 Pt at 2.45 Å
O ×2 at 0.6675 0.9131 0.6015; neighbours 2 N at 1.34 Å, 1 Pt at 2.45 Å
Volume 364.4 Å³ per formula unit, formation energy 10.98 eV per formula unit

LiNdAu2
Space group Fm-3m (No. 225), 16 atoms in the conventional cell
Cell: a = 6.938 Å
Li ×4 at 0.0000 0.0000 0.0000; neighbours 8 Au at 3.00 Å, 6 Nd at 3.47 Å
Nd ×4 at 0.0000 0.0000 0.5000; neighbours 8 Au at 3.00 Å, 6 Li at 3.47 Å, 12 Nd at 4.91 Å
Au ×8 at 0.7500 0.2500 0.7500; neighbours 4 Li at 3.00 Å, 4 Nd at 3.00 Å
Volume 83.5 Å³ per formula unit, formation energy -2.29 eV per formula unit
Same arrangement of atoms: CeAgAu2

Mg6FeHfO8
Space group Amm2 (No. 38), 32 atoms in the conventional cell
Cell: a = 8.638 Å, b = 6.035 Å, c = 5.958 Å
Hf ×2 at 0.0000 0.0000 0.4737; neighbours 6 O at 2.13–2.20 Å
Mg ×2 at 0.5000 0.0000 0.9981; neighbours 6 O at 2.03–2.12 Å
Mg ×2 at 0.5000 0.0000 0.4960; neighbours 6 O at 2.12 Å
Mg ×8 at 0.2567 0.7527 0.7469; neighbours 6 O at 2.10–2.22 Å
Fe ×2 at 0.0000 0.0000 0.0528; neighbours 6 O at 2.06–2.31 Å
O ×4 at 0.2652 0.0000 0.9974; neighbours 5 Mg at 2.03–2.13 Å, 1 Fe at 2.31 Å
O ×4 at 0.2540 0.0000 0.4969; neighbours 5 Mg at 2.11–2.13 Å, 1 Hf at 2.20 Å
O ×4 at 0.0000 0.7777 0.7533; neighbours 2 Fe at 2.06–2.23 Å, 2 Hf at 2.13 Å, 2 Mg at 2.22 Å
O ×4 at 0.5000 0.7506 0.7470; neighbours 6 Mg at 2.10–2.12 Å
Volume 155.3 Å³ per formula unit, formation energy -43.71 eV per formula unit

Sr3As2O8
Space group P2_1/c (No. 14), 52 atoms in the conventional cell
Cell: a = 6.924 Å, b = 9.798 Å, c = 12.404 Å, β = 96.70 °
Sr ×4 at 0.8922 0.8173 0.5584; neighbours 8 O at 2.45–3.30 Å
Sr ×4 at 0.7798 0.1532 0.6690; neighbours 6 O at 2.38–2.67 Å
Sr ×4 at 0.6262 0.5429 0.6397; neighbours 7 O at 2.47–3.33 Å
As ×4 at 0.8882 0.9426 0.8620; neighbours 4 O at 1.67–1.71 Å
As ×4 at 0.6252 0.4083 0.8820; neighbours 4 O at 1.68–1.70 Å
O ×4 at 0.0366 0.8215 0.9193; neighbours 1 As at 1.67 Å, 3 Sr at 2.42–3.33 Å
O ×4 at 0.9884 0.5916 0.6507; neighbours 1 As at 1.71 Å, 3 Sr at 2.54–2.67 Å
O ×4 at 0.8097 0.9047 0.7327; neighbours 1 As at 1.67 Å, 2 Sr at 2.45–2.56 Å
O ×4 at 0.8046 0.4425 0.9844; neighbours 1 As at 1.70 Å, 3 Sr at 2.50–2.57 Å
O ×4 at 0.6981 0.9578 0.9357; neighbours 1 As at 1.69 Å, 3 Sr at 2.47–3.30 Å
O ×4 at 0.7334 0.3485 0.7767; neighbours 1 As at 1.69 Å, 3 Sr at 2.38–3.12 Å
O ×4 at 0.5260 0.7916 0.5743; neighbours 1 As at 1.68 Å, 2 Sr at 2.58–2.64 Å
O ×4 at 0.5423 0.5616 0.8356; neighbours 1 As at 1.69 Å, 2 Sr at 2.40–2.57 Å
Volume 208.9 Å³ per formula unit, formation energy -33.26 eV per formula unit